Crystal structures (computed, ±5 kJ/mol per atom)

HfPdSn
Space group F-43m (No. 216), 12 atoms in the conventional cell
Cell: a = 6.268 Å
Hf ×4 at 0.2500 0.2500 0.2500; neighbours 4 Pd at 2.71 Å, 6 Sn at 3.13 Å
Sn ×4 at 0.2500 0.7500 0.2500; neighbours 4 Pd at 2.71 Å, 6 Hf at 3.13 Å
Pd ×4 at 0.5000 0.5000 0.5000; neighbours 4 Sn at 2.71 Å, 4 Hf at 2.71 Å
Volume 61.6 Å³ per formula unit, formation energy -242 kJ/mol
Same arrangement of atoms: MnPtSb, ZrCoSb, YCdTl, RuPbTe

Al5C3N
Space group P6_3mc (No. 186), 18 atoms in the conventional cell
Cell: a = 3.282 Å, c = 21.657 Å
Al ×2 at 0.0000 0.0000 0.6591; neighbours 1 C at 1.95 Å, 3 N at 2.00 Å, 3 Al at 2.94 Å
Al ×2 at 0.3333 0.6667 0.0447; neighbours 1 N at 1.84 Å, 3 C at 2.11 Å, 3 Al at 2.75 Å
Al ×2 at 0.3333 0.6667 0.2627; neighbours 4 C at 1.92–2.23 Å, 6 Al at 2.64–2.94 Å
Al ×2 at 0.6667 0.3333 0.9528; neighbours 4 C at 1.88–2.17 Å, 6 Al at 2.75–2.96 Å
Al ×2 at 0.0000 0.0000 0.8475; neighbours 4 C at 1.94–2.13 Å, 6 Al at 2.64–2.96 Å
C ×2 at 0.0000 0.0000 0.2489; neighbours 5 Al at 1.92–2.13 Å
C ×2 at 0.3333 0.6667 0.3658; neighbours 5 Al at 1.88–2.23 Å
C ×2 at 0.0000 0.0000 0.5020; neighbours 6 Al at 2.11–2.17 Å
N ×2 at 0.3333 0.6667 0.1295; neighbours 4 Al at 1.84–2.00 Å
Volume 101.0 Å³ per formula unit, formation energy -452 kJ/mol

Ba2YReO6
Space group Fm-3m (No. 225), 40 atoms in the conventional cell
Cell: a = 8.350 Å
Ba ×8 at 0.2500 0.2500 0.2500; neighbours 12 O at 2.95 Å
Y ×4 at 0.0000 0.0000 0.0000; neighbours 6 O at 2.21 Å
Re ×4 at 0.5000 0.0000 0.0000; neighbours 6 O at 1.96 Å
O ×24 at 0.5000 0.5000 0.2649; neighbours 1 Re at 1.96 Å, 1 Y at 2.21 Å, 4 Ba at 2.95 Å
Volume 145.6 Å³ per formula unit, formation energy -2850 kJ/mol
Same arrangement of atoms: Rb2NaAuBr6, Na2BiNbO6, Ba2PbUO6, RbK2MoI6

NaMn2O4
Space group P222_1 (No. 17), 56 atoms in the conventional cell
Cell: a = 5.938 Å, b = 9.602 Å, c = 9.599 Å
Na ×2 at 0.0000 0.6065 0.2500; neighbours 8 O at 2.24–2.61 Å
Na ×4 at 0.2511 0.1059 0.2489; neighbours 8 O at 2.23–2.62 Å
Na ×2 at 0.5000 0.6059 0.2500; neighbours 8 O at 2.24–2.61 Å
Mn ×4 at 0.9972 0.1394 0.9259; neighbours 6 O at 1.83–2.25 Å
Mn ×4 at 0.2527 0.6406 0.9233; neighbours 6 O at 1.83–2.26 Å
Mn ×4 at 0.2515 0.3641 0.4323; neighbours 6 O at 1.84–1.98 Å
Mn ×4 at 0.5021 0.8635 0.0695; neighbours 6 O at 1.85–1.98 Å
O ×4 at 0.0161 0.7657 0.6015; neighbours 3 Mn at 1.90–2.01 Å, 2 Na at 2.35–2.46 Å
O ×2 at 0.0000 0.9335 0.2500; neighbours 2 Mn at 1.83 Å, 2 Na at 2.23 Å
O ×2 at 0.0258 0.5000 0.5000; neighbours 4 Mn at 1.98–2.26 Å, 2 Na at 2.61 Å
O ×2 at 0.2749 0.0000 0.5000; neighbours 4 Mn at 1.98–2.22 Å, 2 Na at 2.62 Å
O ×2 at 0.2782 0.0000 0.0000; neighbours 4 Mn at 1.98–2.25 Å, 2 Na at 2.60 Å
O ×4 at 0.2486 0.4317 0.2531; neighbours 2 Mn at 1.83 Å, 2 Na at 2.24 Å
O ×4 at 0.2645 0.7346 0.1000; neighbours 3 Mn at 1.90–2.01 Å, 2 Na at 2.36–2.46 Å
O ×4 at 0.2645 0.2654 0.6080; neighbours 3 Mn at 1.89–2.00 Å, 2 Na at 2.31–2.42 Å
O ×4 at 0.4840 0.7651 0.6067; neighbours 3 Mn at 1.89–1.99 Å, 2 Na at 2.32–2.42 Å
O ×2 at 0.5000 0.9298 0.2500; neighbours 2 Mn at 1.85 Å, 2 Na at 2.25 Å
O ×2 at 0.5252 0.5000 0.0000; neighbours 4 Mn at 1.97–2.23 Å, 2 Na at 2.61 Å
Volume 68.4 Å³ per formula unit, formation energy -1309 kJ/mol

BiVO2
Space group P1 (No. 1), 16 atoms in the conventional cell
Cell: a = 6.202 Å, b = 6.693 Å, c = 7.114 Å, α = 62.34 °, β = 89.41 °, γ = 77.10 °
V ×1 at 0.1408 0.7273 0.3703; neighbours 4 O at 1.76–2.03 Å
V ×1 at 0.0797 0.2601 0.9011; neighbours 6 O at 1.86–2.11 Å
V ×1 at 0.4884 0.4667 0.7243; neighbours 4 O at 1.71–2.11 Å, 1 V at 2.72 Å
V ×1 at 0.2023 0.6700 0.9135; neighbours 5 O at 1.85–2.01 Å, 1 V at 2.72 Å
Bi ×1 at 0.6375 0.8072 0.8413; neighbours 2 O at 2.21–2.80 Å
Bi ×1 at 0.6083 0.1658 0.3311; neighbours 1 O at 2.54 Å
Bi ×1 at 0.1473 0.1823 0.4680; neighbours 5 O at 2.26–2.71 Å
Bi ×1 at 0.6878 0.7197 0.3243
O ×1 at 0.0802 0.0354 0.1820; neighbours 2 V at 1.81–1.86 Å, 1 Bi at 2.71 Å
O ×1 at 0.1811 0.9843 0.8284; neighbours 2 V at 1.87–2.11 Å, 2 Bi at 2.26–2.80 Å
O ×1 at 0.3587 0.3450 0.9842; neighbours 3 V at 1.90–2.11 Å, 1 Bi at 2.54 Å
O ×1 at 0.2231 0.4001 0.6206; neighbours 3 V at 2.03–2.06 Å, 1 Bi at 2.31 Å
O ×1 at 0.2273 0.7727 0.6022; neighbours 3 V at 1.91–2.11 Å, 1 Bi at 2.38 Å
O ×1 at 0.9611 0.5494 0.9180; neighbours 2 V at 1.85–1.97 Å, 1 Bi at 2.21 Å
O ×1 at 0.7605 0.3113 0.7884; neighbours 2 V at 1.71–2.04 Å
O ×1 at 0.2157 0.6027 0.2022; neighbours 2 V at 1.76–1.89 Å, 1 Bi at 2.69 Å
Volume 63.4 Å³ per formula unit, formation energy -603 kJ/mol

Li4Mn3P3O12F
Space group P-43n (No. 218), 46 atoms in the conventional cell
Cell: a = 8.363 Å
Li ×8 at 0.6426 0.6426 0.6426; neighbours 3 O at 2.04 Å, 1 F at 2.07 Å
Mn ×6 at 0.5000 0.0000 0.7500; neighbours 4 O at 2.04 Å
P ×6 at 0.5000 0.7500 0.0000; neighbours 4 O at 1.54 Å
O ×24 at 0.6183 0.8519 0.0972; neighbours 1 P at 1.54 Å, 1 Li at 2.04 Å, 1 Mn at 2.04 Å
F ×2 at 0.5000 0.5000 0.5000; neighbours 4 Li at 2.07 Å
Volume 292.4 Å³ per formula unit, formation energy -5637 kJ/mol

MgMn5CrP6O24
Space group P1 (No. 1), 37 atoms in the conventional cell
Cell: a = 8.503 Å, b = 8.536 Å, c = 8.552 Å, α = 60.52 °, β = 87.57 °, γ = 60.67 °
Mg ×1 at 0.6376 0.2485 0.8845; neighbours 6 O at 1.98–2.33 Å
Mn ×1 at 0.0279 0.9861 0.0018; neighbours 6 O at 2.10–2.45 Å
Mn ×1 at 0.0649 0.3000 0.3479; neighbours 6 O at 1.83–2.30 Å
Mn ×1 at 0.4926 0.0015 0.4962; neighbours 6 O at 2.13–2.37 Å
Mn ×1 at 0.4646 0.6924 0.1589; neighbours 6 O at 1.86–2.27 Å
Mn ×1 at 0.8965 0.7491 0.6217; neighbours 6 O at 1.87–2.47 Å, 1 Cr at 2.67 Å
Cr ×1 at 0.2648 0.4719 0.7642; neighbours 6 O at 1.95–2.01 Å, 1 Mn at 2.67 Å
P ×1 at 0.2658 0.1773 0.0611; neighbours 4 O at 1.52–1.55 Å
P ×1 at 0.2687 0.4828 0.4572; neighbours 4 O at 1.51–1.58 Å
P ×1 at 0.2608 0.7840 0.7556; neighbours 4 O at 1.50–1.59 Å
P ×1 at 0.7622 0.2121 0.2524; neighbours 4 O at 1.52–1.55 Å
P ×1 at 0.7637 0.4970 0.5451; neighbours 4 O at 1.50–1.59 Å
P ×1 at 0.7758 0.7803 0.9622; neighbours 4 O at 1.50–1.58 Å
O ×1 at 0.0992 0.6088 0.5189; neighbours 1 P at 1.58 Å, 1 Cr at 1.99 Å, 1 Mn at 2.02 Å
O ×1 at 0.0914 0.7645 0.7187; neighbours 1 P at 1.59 Å, 1 Mn at 1.97 Å, 1 Cr at 2.01 Å
O ×1 at 0.1027 0.3769 0.8877; neighbours 1 P at 1.55 Å, 1 Cr at 1.95 Å, 1 Mn at 2.47 Å
O ×1 at 0.2712 0.9860 0.0849; neighbours 1 P at 1.52 Å, 2 Mn at 1.97–2.21 Å
O ×1 at 0.4317 0.2012 0.0021; neighbours 1 P at 1.55 Å, 1 Cr at 1.97 Å, 1 Mg at 2.09 Å
O ×1 at 0.2595 0.1661 0.2441; neighbours 1 P at 1.52 Å, 2 Mn at 1.96–2.28 Å
O ×1 at 0.2709 0.6487 0.2757; neighbours 1 P at 1.51 Å, 2 Mn at 1.99–2.45 Å
O ×1 at 0.2655 0.3184 0.4342; neighbours 1 P at 1.52 Å, 2 Mn at 1.99–2.21 Å
O ×1 at 0.5917 0.4386 0.1640; neighbours 1 P at 1.52 Å, 1 Mn at 1.87 Å
O ×1 at 0.2741 0.9574 0.5933; neighbours 1 P at 1.50 Å, 2 Mn at 2.13–2.30 Å
O ×1 at 0.8134 0.1608 0.1022; neighbours 1 P at 1.53 Å, 1 Mg at 2.01 Å, 1 Mn at 2.18 Å
O ×1 at 0.5839 0.5898 0.4188; neighbours 1 P at 1.50 Å, 1 Mn at 2.03 Å
O ×1 at 0.4284 0.3543 0.6332; neighbours 1 P at 1.55 Å, 1 Cr at 1.95 Å, 1 Mg at 2.33 Å
O ×1 at 0.2459 0.8075 0.9196; neighbours 1 P at 1.50 Å, 2 Mn at 2.10–2.27 Å
O ×1 at 0.7106 0.0566 0.3972; neighbours 1 P at 1.55 Å, 2 Mn at 2.08–2.17 Å
O ×1 at 0.4246 0.5644 0.7949; neighbours 1 P at 1.56 Å, 1 Cr at 1.96 Å, 1 Mg at 2.11 Å
O ×1 at 0.7342 0.6874 0.5596; neighbours 1 P at 1.59 Å, 2 Mn at 1.87–2.23 Å
O ×1 at 0.8108 0.3072 0.7396; neighbours 1 P at 1.52 Å, 1 Mg at 1.98 Å, 1 Mn at 2.30 Å
O ×1 at 0.7327 0.8313 0.7588; neighbours 1 P at 1.58 Å, 2 Mn at 1.88–2.37 Å
O ×1 at 0.5962 0.8086 0.0204; neighbours 1 P at 1.53 Å, 1 Mn at 1.86 Å
O ×1 at 0.8055 0.9487 0.9501; neighbours 1 P at 1.53 Å, 1 Mg at 1.99 Å, 1 Mn at 2.16 Å
O ×1 at 0.9462 0.5615 0.0859; neighbours 1 P at 1.50 Å, 1 Mn at 2.02 Å
O ×1 at 0.9302 0.1776 0.3534; neighbours 1 P at 1.52 Å, 1 Mn at 1.88 Å
O ×1 at 0.9304 0.4353 0.4637; neighbours 1 P at 1.52 Å, 1 Mn at 1.83 Å
Volume 454.7 Å³ per formula unit, formation energy -8499 kJ/mol

Li4Cu3SbP4O16
Space group P1 (No. 1), 28 atoms in the conventional cell
Cell: a = 4.675 Å, b = 6.651 Å, c = 10.028 Å, α = 86.50 °, β = 85.33 °, γ = 89.49 °
Li ×1 at 0.0520 0.7269 0.0091; neighbours 6 O at 2.03–2.33 Å
Li ×1 at 0.0485 0.2292 0.0041; neighbours 6 O at 2.03–2.30 Å
Li ×1 at 0.4745 0.3071 0.4966; neighbours 5 O at 1.96–2.47 Å
Li ×1 at 0.4502 0.7394 0.4758; neighbours 5 O at 1.96–2.28 Å
Cu ×1 at 0.9743 0.4719 0.2693; neighbours 5 O at 1.92–2.35 Å
Cu ×1 at 0.5321 0.5055 0.7679; neighbours 2 O at 1.92–1.99 Å
Cu ×1 at 0.4801 0.0252 0.2305; neighbours 5 O at 1.93–2.44 Å
Sb ×1 at 0.0580 0.0011 0.7145; neighbours 5 O at 2.08–2.27 Å, 1 P at 2.84 Å
P ×1 at 0.8855 0.0331 0.4135; neighbours 4 O at 1.52–1.57 Å
P ×1 at 0.6280 0.9860 0.9324; neighbours 4 O at 1.51–1.57 Å, 1 Sb at 2.84 Å
P ×1 at 0.4410 0.4667 0.0907; neighbours 4 O at 1.53–1.56 Å
P ×1 at 0.0259 0.5125 0.5716; neighbours 4 O at 1.53–1.55 Å
O ×1 at 0.7720 0.0159 0.5657; neighbours 1 P at 1.57 Å, 1 Sb at 2.08 Å, 1 Li at 2.47 Å
O ×1 at 0.7382 0.8665 0.3451; neighbours 1 P at 1.53 Å, 1 Li at 1.96 Å, 1 Cu at 1.99 Å
O ×1 at 0.7694 0.2366 0.3575; neighbours 1 P at 1.54 Å, 1 Li at 1.96 Å, 2 Cu at 1.97–2.44 Å
O ×1 at 0.6982 0.5158 0.5782; neighbours 1 P at 1.53 Å, 1 Cu at 1.99 Å, 2 Li at 2.00–2.14 Å
O ×1 at 0.7657 0.4737 0.1025; neighbours 1 P at 1.53 Å, 1 Cu at 2.00 Å, 2 Li at 2.27–2.30 Å
O ×1 at 0.7800 0.8116 0.8555; neighbours 1 P at 1.57 Å, 1 Li at 2.12 Å, 1 Sb at 2.19 Å
O ×1 at 0.7699 0.1683 0.8453; neighbours 1 P at 1.57 Å, 1 Sb at 2.15 Å, 1 Li at 2.20 Å
O ×1 at 0.7394 0.9856 0.0724; neighbours 1 P at 1.54 Å, 1 Cu at 1.95 Å, 2 Li at 2.22–2.33 Å
O ×1 at 0.3513 0.4859 0.9473; neighbours 1 P at 1.53 Å, 1 Cu at 1.92 Å, 2 Li at 2.20–2.24 Å
O ×1 at 0.3076 0.2647 0.1532; neighbours 1 P at 1.56 Å, 2 Cu at 1.93–2.35 Å, 1 Li at 2.03 Å
O ×1 at 0.2784 0.6350 0.1660; neighbours 1 P at 1.55 Å, 1 Cu at 1.98 Å, 1 Li at 2.03 Å
O ×1 at 0.3051 0.9824 0.9398; neighbours 1 P at 1.51 Å, 2 Li at 2.13 Å
O ×1 at 0.2119 0.0184 0.3989; neighbours 1 P at 1.52 Å, 1 Cu at 2.02 Å, 1 Li at 2.28 Å
O ×1 at 0.1472 0.3198 0.6376; neighbours 1 P at 1.53 Å, 1 Li at 2.00 Å, 1 Sb at 2.24 Å
O ×1 at 0.1488 0.6941 0.6331; neighbours 1 P at 1.53 Å, 1 Li at 2.04 Å, 1 Sb at 2.27 Å
O ×1 at 0.1668 0.5210 0.4258; neighbours 1 P at 1.55 Å, 1 Cu at 1.92 Å, 2 Li at 2.09–2.15 Å
Volume 310.2 Å³ per formula unit, formation energy -5749 kJ/mol